## Crystal structures (computed, machine-learned potential, ±5 kJ/mol per atom)

Ho2Si2O7
Space group Pnma (No. 62), 44 atoms in the conventional cell
Cell: a = 13.630 Å, b = 8.133 Å, c = 5.000 Å
Ho ×8 at 0.3747 0.0094 0.3377; neighbours 7 O at 2.22–2.48 Å
Si ×4 at 0.9595 0.7500 0.6251; neighbours 4 O at 1.61–1.67 Å
Si ×4 at 0.1812 0.7500 0.3764; neighbours 4 O at 1.60–1.66 Å
O ×4 at 0.8990 0.7500 0.3481; neighbours 1 Si at 1.61 Å, 2 Ho at 2.33 Å
O ×8 at 0.9527 0.9192 0.7918; neighbours 1 Si at 1.61 Å, 2 Ho at 2.26–2.43 Å
O ×4 at 0.0797 0.7500 0.5605; neighbours 2 Si at 1.66 Å, 2 Ho at 2.48 Å
O ×8 at 0.2674 0.0854 0.9874; neighbours 1 Si at 1.61 Å, 2 Ho at 2.22–2.36 Å
O ×4 at 0.3450 0.2500 0.5637; neighbours 1 Si at 1.60 Å, 2 Ho at 2.30 Å
Volume 138.6 Å³ per formula unit, formation energy -3838 kJ/mol

FeH2BPO6
Space group P3_121 (No. 152), 66 atoms in the conventional cell
Cell: a = 7.461 Å, c = 12.781 Å
Fe ×3 at 0.1382 0.0000 0.3333; neighbours 6 O at 2.08–2.16 Å
Fe ×3 at 0.2370 0.0000 0.8333; neighbours 6 O at 2.09–2.16 Å
B ×6 at 0.2598 0.5715 0.5421; neighbours 4 O at 1.45–1.50 Å
P ×6 at 0.0654 0.3198 0.9041; neighbours 4 O at 1.51–1.55 Å
H ×6 at 0.5672 0.2698 0.9224; neighbours 1 O at 0.97 Å
H ×6 at 0.3573 0.4726 0.6671; neighbours 1 O at 0.97 Å
O ×6 at 0.5508 0.2165 0.8517; neighbours 1 H at 0.97 Å, 1 B at 1.45 Å, 1 Fe at 2.09 Å
O ×6 at 0.4760 0.0777 0.5277; neighbours 1 B at 1.48 Å, 1 P at 1.55 Å
O ×6 at 0.2477 0.4183 0.6157; neighbours 1 H at 0.97 Å, 1 B at 1.45 Å, 1 Fe at 2.08 Å
O ×6 at 0.2206 0.0305 0.6678; neighbours 1 P at 1.51 Å, 2 Fe at 2.14–2.16 Å
O ×6 at 0.1140 0.2074 0.8202; neighbours 1 P at 1.51 Å, 2 Fe at 2.10–2.16 Å
O ×6 at 0.2667 0.5155 0.9397; neighbours 1 B at 1.50 Å, 1 P at 1.55 Å
Volume 102.7 Å³ per formula unit, formation energy -2186 kJ/mol
Same arrangement of atoms: CoH2BPO6

Li4CoSi3O9
Space group P1 (No. 1), 34 atoms in the conventional cell
Cell: a = 6.141 Å, b = 6.236 Å, c = 10.016 Å, α = 92.04 °, β = 91.14 °, γ = 107.02 °
Li ×1 at 0.6154 0.8004 0.7907; neighbours 4 O at 1.99–2.07 Å
Li ×1 at 0.8508 0.4629 0.2154; neighbours 4 O at 1.92–2.07 Å
Li ×1 at 0.3024 0.3675 0.4472; neighbours 4 O at 1.95–2.27 Å
Li ×1 at 0.9872 0.9721 0.5027; neighbours 4 O at 1.86–2.17 Å
Li ×1 at 0.3675 0.6510 0.9956; neighbours 5 O at 1.98–2.44 Å
Li ×1 at 0.0325 0.0342 0.9739; neighbours 3 O at 1.90–2.01 Å
Li ×1 at 0.5371 0.1830 0.7961; neighbours 5 O at 1.88–2.43 Å
Li ×1 at 0.2140 0.4120 0.1909; neighbours 4 O at 1.86–2.09 Å
Co ×1 at 0.1847 0.8348 0.7448; neighbours 5 O at 1.96–2.28 Å
Co ×1 at 0.1866 0.8695 0.2498; neighbours 4 O at 1.91–2.04 Å
Si ×1 at 0.6671 0.8848 0.2531; neighbours 4 O at 1.58–1.67 Å
Si ×1 at 0.9338 0.4735 0.5065; neighbours 4 O at 1.59–1.69 Å
Si ×1 at 0.8666 0.5184 0.9474; neighbours 4 O at 1.59–1.67 Å
Si ×1 at 0.5050 0.1416 0.0570; neighbours 4 O at 1.59–1.67 Å
Si ×1 at 0.5224 0.0695 0.5020; neighbours 4 O at 1.59–1.67 Å
Si ×1 at 0.1137 0.3420 0.7555; neighbours 4 O at 1.58–1.66 Å
O ×1 at 0.8629 0.7751 0.2237; neighbours 1 Si at 1.58 Å, 1 Co at 1.91 Å, 1 Li at 1.93 Å
O ×1 at 0.6851 0.9520 0.4149; neighbours 2 Si at 1.65 Å, 1 Li at 2.01 Å
O ×1 at 0.8850 0.7536 0.8846; neighbours 1 Si at 1.59 Å, 2 Li at 1.90–1.99 Å, 1 Co at 2.28 Å
O ×1 at 0.9778 0.7084 0.5858; neighbours 1 Si at 1.59 Å, 1 Li at 1.86 Å, 1 Co at 2.00 Å
O ×1 at 0.5000 0.9629 0.9390; neighbours 1 Si at 1.59 Å, 3 Li at 1.98–2.02 Å
O ×1 at 0.5004 0.9778 0.6488; neighbours 1 Si at 1.59 Å, 2 Li at 1.88–2.07 Å, 1 Co at 2.15 Å
O ×1 at 0.8681 0.3359 0.8214; neighbours 2 Si at 1.65–1.67 Å, 1 Li at 1.98 Å
O ×1 at 0.4221 0.7179 0.2101; neighbours 1 Si at 1.60 Å, 2 Li at 1.96–2.17 Å, 1 Co at 1.98 Å
O ×1 at 0.6559 0.3439 0.5010; neighbours 2 Si at 1.66 Å, 1 Li at 2.27 Å
O ×1 at 0.6085 0.4020 0.0065; neighbours 2 Si at 1.66 Å, 2 Li at 2.43 Å
O ×1 at 0.2981 0.5783 0.7927; neighbours 1 Si at 1.60 Å, 1 Co at 1.99 Å, 2 Li at 2.03–2.07 Å
O ×1 at 0.6891 0.1245 0.1783; neighbours 2 Si at 1.67 Å, 1 Li at 2.07 Å
O ×1 at 0.0530 0.4686 0.3653; neighbours 1 Si at 1.61 Å, 3 Li at 1.92–2.09 Å
O ×1 at 0.0531 0.5059 0.0567; neighbours 1 Si at 1.59 Å, 3 Li at 1.86–2.01 Å
O ×1 at 0.2865 0.0524 0.4218; neighbours 1 Si at 1.62 Å, 2 Li at 1.95 Å, 1 Co at 2.01 Å
O ×1 at 0.2633 0.1267 0.1221; neighbours 1 Si at 1.61 Å, 2 Li at 1.98 Å, 1 Co at 2.04 Å
O ×1 at 0.0554 0.3074 0.5925; neighbours 2 Si at 1.66–1.69 Å, 2 Li at 2.09–2.17 Å
O ×1 at 0.1973 0.1411 0.8062; neighbours 1 Si at 1.58 Å, 1 Co at 1.96 Å, 2 Li at 2.01–2.03 Å
Volume 183.2 Å³ per formula unit, formation energy -4372 kJ/mol

Co2La2O5
Space group Pnma (No. 62), 36 atoms in the conventional cell
Cell: a = 5.407 Å, b = 15.752 Å, c = 5.717 Å
La ×8 at 0.9911 0.8898 0.4812; neighbours 8 O at 2.37–2.97 Å
Co ×4 at 0.5000 0.0000 0.5000; neighbours 6 O at 1.98–2.25 Å
Co ×4 at 0.4569 0.7500 0.5594; neighbours 4 O at 1.94–2.03 Å
O ×8 at 0.7569 0.0153 0.2566; neighbours 2 Co at 1.98 Å, 4 La at 2.52–2.80 Å
O ×8 at 0.5292 0.8599 0.4243; neighbours 2 Co at 1.94–2.25 Å, 3 La at 2.37–2.97 Å
O ×4 at 0.0849 0.7500 0.6123; neighbours 2 Co at 2.00–2.03 Å, 2 La at 2.38 Å
Volume 121.7 Å³ per formula unit, formation energy -2240 kJ/mol